Relaxed crystal structures (calculated, from a machine-learned potential, ±0.03 eV/atom)

CeSe2
Space group P1 (No. 1), 72 atoms in the conventional cell
Cell: a = 11.176 Å, b = 12.685 Å, c = 16.409 Å, α = 76.98 °, β = 81.44 °, γ = 75.68 °
Ce: neighbours 6 to 8 Se at 2.61–4.03 Å
Se: neighbours 2 to 5 Ce at 2.61–4.03 Å, 0 to 1 Se at 2.35–2.43 Å
Volume 91.1 Å³ per formula unit, formation energy -1.670 eV/atom

CeSe2
Space group P6_3/mmc (No. 194), 6 atoms in the conventional cell
Cell: a = 4.027 Å, c = 12.485 Å
Ce ×2 at 0.0000 0.0000 0.7500; neighbours 6 Se at 2.87 Å
Se ×4 at 0.6667 0.3333 0.8851; neighbours 3 Ce at 2.87 Å
Volume 87.7 Å³ per formula unit, formation energy -1.445 eV/atom

CeSe2
Space group P1 (No. 1), 102 atoms in the conventional cell
Cell: a = 13.421 Å, b = 13.596 Å, c = 16.861 Å, α = 102.48 °, β = 94.19 °, γ = 91.79 °
Ce: neighbours 6 to 9 Se at 2.81–4.05 Å
Se: neighbours 0 to 2 Se at 2.35–2.88 Å, 2 to 5 Ce at 2.81–4.05 Å
Volume 88.0 Å³ per formula unit, formation energy -1.722 eV/atom

CeSe2
Space group R3c (No. 161), 108 atoms in the conventional cell
Cell: a = 11.176 Å, c = 53.147 Å
Ce ×18 at 0.2793 0.1036 0.1176; neighbours 4 Se at 2.68–2.72 Å
Ce ×18 at 0.3872 0.2288 0.2156; neighbours 4 Se at 2.68–2.73 Å
Se ×18 at 0.3321 0.1662 0.1666; neighbours 2 Ce at 2.69 Å
Se ×18 at 0.6660 0.5227 0.0834; neighbours 2 Ce at 2.72 Å
Se ×18 at 0.1682 0.2680 0.1134; neighbours 2 Ce at 2.68 Å
Se ×18 at 0.4991 0.0649 0.2194; neighbours 2 Ce at 2.68 Å
Volume 159.7 Å³ per formula unit, formation energy -1.005 eV/atom

CeSe2
Space group Cm (No. 8), 36 atoms in the conventional cell
Cell: a = 22.901 Å, b = 13.331 Å, c = 3.984 Å, β = 90.21 °
Ce ×4 at 0.5015 0.8271 0.9922; neighbours 7 Se at 2.94–3.16 Å
Ce ×4 at 0.6627 0.3360 0.9885; neighbours 7 Se at 2.94–3.15 Å
Ce ×4 at 0.8360 0.8383 0.9902; neighbours 7 Se at 2.94–3.15 Å
Se ×2 at 0.4875 0.0000 0.5269; neighbours 1 Se at 2.38 Å, 4 Ce at 2.97–3.16 Å
Se ×4 at 0.2570 0.7713 0.4555; neighbours 1 Se at 2.38 Å, 4 Ce at 2.97–3.15 Å
Se ×4 at 0.4115 0.7659 0.4912; neighbours 4 Ce at 2.98 Å
Se ×2 at 0.1770 0.0000 0.4878; neighbours 4 Ce at 2.97 Å
Se ×4 at 0.5738 0.7213 0.4907; neighbours 4 Ce at 2.94–2.96 Å
Se ×2 at 0.8510 0.0000 0.4945; neighbours 4 Ce at 2.94–2.97 Å
Se ×2 at 0.5801 0.0000 0.7993; neighbours 1 Se at 2.38 Å, 2 Ce at 3.03 Å
Se ×4 at 0.7100 0.1336 0.1875; neighbours 1 Se at 2.38 Å, 2 Ce at 3.01 Å
Volume 101.3 Å³ per formula unit, formation energy -1.704 eV/atom

CeSe2
Space group P4/mmm (No. 123), 3 atoms in the conventional cell
Cell: a = 3.829 Å, c = 5.704 Å
Ce ×1 at 0.0000 0.0000 0.0000; neighbours 8 Se at 3.07 Å
Se ×2 at 0.5000 0.5000 0.7449; neighbours 1 Se at 2.79 Å, 4 Ce at 3.07 Å
Volume 83.6 Å³ per formula unit, formation energy -1.658 eV/atom

---

Relaxed crystal structure

CeSe2
Space group Cm (No. 8), 6 atoms in the conventional cell
Cell: a = 7.533 Å, b = 4.357 Å, c = 5.901 Å, β = 90.18 °
Ce ×2 at 0.9995 0.0000 1.0000; neighbours 6 Se at 2.95 Å
Se ×2 at 0.8327 0.5000 0.7364; neighbours 1 Se at 2.79 Å, 3 Ce at 2.95 Å
Se ×2 at 0.8335 0.5000 0.2636; neighbours 1 Se at 2.79 Å, 3 Ce at 2.95 Å
Volume 96.8 Å³ per formula unit, formation energy -1.576 eV/atom